Relaxed crystal structure (calculated, ±0.05 eV per atom)

NaGaH3BP2O10
Space group P1 (No. 1), 36 atoms in the conventional cell
Cell: a = 7.331 Å, b = 7.441 Å, c = 8.672 Å, α = 64.67 °, β = 88.00 °, γ = 72.92 °
Na ×1 at 0.2113 0.9187 0.0608; neighbours 4 O at 2.28–2.45 Å
Na ×1 at 0.7165 0.1247 0.9225; neighbours 5 O at 2.28–2.92 Å
Ga ×1 at 0.9577 0.5065 0.9939; neighbours 6 O at 1.93–2.04 Å
Ga ×1 at 0.4569 0.5328 0.4843; neighbours 6 O at 1.96–2.02 Å
B ×1 at 0.8426 0.8869 0.4140; neighbours 3 O at 1.34–1.40 Å
B ×1 at 0.3679 0.9760 0.7217; neighbours 2 O at 1.24–1.29 Å
P ×1 at 0.7057 0.5809 0.6506; neighbours 4 O at 1.50–1.55 Å
P ×1 at 0.6641 0.6022 0.1394; neighbours 4 O at 1.52–1.56 Å
P ×1 at 0.2140 0.4661 0.3199; neighbours 4 O at 1.50–1.56 Å
P ×1 at 0.2700 0.4141 0.8394; neighbours 4 O at 1.49–1.62 Å
H ×1 at 0.0804 0.3546 0.5500; neighbours 1 O at 0.97 Å
H ×1 at 0.4718 0.5278 0.0025; neighbours 1 O at 1.01 Å
H ×1 at 0.1568 0.7654 0.7787; neighbours 1 O at 1.00 Å
H ×1 at 0.5083 0.1259 0.5571; neighbours 1 O at 1.01 Å
H ×1 at 0.8881 0.1444 0.3790; neighbours 1 O at 0.97 Å
H ×1 at 0.7193 0.8467 0.2496; neighbours 1 O at 0.97 Å
O ×1 at 0.1173 0.6383 0.8059; neighbours 1 H at 1.00 Å, 1 P at 1.62 Å, 1 Ga at 2.04 Å
O ×1 at 0.4254 0.3338 0.3934; neighbours 1 P at 1.55 Å, 1 Ga at 2.02 Å
O ×1 at 0.8051 0.3863 0.1772; neighbours 1 P at 1.53 Å, 1 Ga at 1.96 Å
O ×1 at 0.4959 0.7181 0.5776; neighbours 1 P at 1.55 Å, 1 Ga at 1.96 Å
O ×1 at 0.7750 0.9509 0.2481; neighbours 1 H at 0.97 Å, 1 B at 1.37 Å, 1 Na at 2.54 Å
O ×1 at 0.9072 0.0033 0.4679; neighbours 1 H at 0.97 Å, 1 B at 1.34 Å
O ×1 at 0.5290 0.0105 0.6774; neighbours 1 H at 1.01 Å, 1 B at 1.29 Å
O ×1 at 0.2123 0.9574 0.7745; neighbours 1 B at 1.24 Å, 1 Na at 2.37 Å
O ×1 at 0.7097 0.3818 0.6331; neighbours 1 P at 1.54 Å, 1 Ga at 2.02 Å, 1 Na at 2.41 Å
O ×1 at 0.7716 0.7511 0.0210; neighbours 1 P at 1.54 Å, 1 Ga at 2.03 Å, 1 Na at 2.44 Å
O ×1 at 0.2096 0.6701 0.3297; neighbours 1 P at 1.55 Å, 1 Ga at 2.01 Å, 1 Na at 2.28 Å
O ×1 at 0.1413 0.2839 0.9467; neighbours 1 P at 1.55 Å, 1 Ga at 1.99 Å, 1 Na at 2.35 Å
O ×1 at 0.8467 0.6862 0.5351; neighbours 1 B at 1.40 Å, 1 P at 1.55 Å
O ×1 at 0.4729 0.6378 0.0415; neighbours 1 H at 1.01 Å, 1 P at 1.56 Å, 1 Na at 2.45 Å
O ×1 at 0.0737 0.3586 0.4374; neighbours 1 H at 0.97 Å, 1 P at 1.56 Å
O ×1 at 0.4534 0.3718 0.9362; neighbours 1 P at 1.49 Å, 1 Na at 2.28 Å
O ×1 at 0.7663 0.5316 0.8319; neighbours 1 P at 1.50 Å, 1 Ga at 1.93 Å, 1 Na at 2.92 Å
O ×1 at 0.6015 0.6548 0.2879; neighbours 1 P at 1.52 Å, 1 Ga at 1.99 Å
O ×1 at 0.1548 0.4965 0.1445; neighbours 1 P at 1.50 Å, 1 Ga at 1.95 Å
O ×1 at 0.2998 0.4032 0.6694; neighbours 1 P at 1.52 Å, 1 Ga at 2.01 Å
Volume 203.2 Å³ per formula unit, formation energy -36.94 eV per formula unit